## Average voltages against Na, lowest structures at 0 K (computed, machine-learned potential, ±0.14 V)

{"composition without Na": "Li2RuF6", "step": "Li2RuF6 to NaLi2RuF6", "Na per unit of it": "0 to 1", "voltage against Na metal (V)": "3.66"}
{"composition without Na": "Li2TiF6", "step": "Li2TiF6 to NaLi2TiF6", "Na per unit of it": "0 to 1", "voltage against Na metal (V)": "2.37"}
{"composition without Na": "Li3V2F12", "step": "Li3V2F12 to Na3Li3V2F12", "Na per unit of it": "0 to 3", "voltage against Na metal (V)": "4.68"}